# Isostructural TmG2, G = Fe, Ru and Os, P6_3/mmc (No. 194) (computed, ±0.05 eV per atom)

{"compound": "TmFe2", "a (Å)": "5.123", "c (Å)": "8.346", "volume per formula unit (Å³)": "47.4", "shortest distance from G (Å)": "2.55", "formation energy (eV per formula unit)": "-0.28"}
{"compound": "TmRu2", "a (Å)": "5.213", "c (Å)": "8.721", "volume per formula unit (Å³)": "51.3", "shortest distance from G (Å)": "2.54", "formation energy (eV per formula unit)": "-0.95"}
{"compound": "TmOs2", "a (Å)": "5.263", "c (Å)": "8.694", "volume per formula unit (Å³)": "52.1", "shortest distance from G (Å)": "2.55", "formation energy (eV per formula unit)": "-1.00"}


# Isostructural E3Tm, E = La, Pm, Sm and Tb, I4/mmm (No. 139) (±5 kJ/mol per atom)

| compound | a (Å) | c (Å) | volume per formula unit (Å³) | formation energy from the elements (kJ/mol) |
| --- | --- | --- | --- | --- |
| La3Tm | 5.197 | 10.415 | 140.6 | 12 |
| Pm3Tm | 5.027 | 10.014 | 126.5 | 8 |
| Sm3Tm | 5.015 | 9.998 | 125.7 | 7 |
| Tb3Tm | 4.968 | 9.935 | 122.6 | 11 |


# Tm polymorphs (±0.15 kcal/mol)

a) R-3m, 29.6 Å³ per formula unit, energy above the lowest 0.2 kcal/mol; a = 3.493 Å, c = 25.221 Å
   Tm (0.000, 0.000, 0.000): 12 Tm at 3.46–3.49 Å
   Tm (0.667, 0.333, 0.112): 12 Tm at 3.43–3.49 Å
b) P6_3/mmc, 29.7 Å³ per formula unit, energy above the lowest 0.0 kcal/mol; a = 3.508 Å, c = 5.570 Å
   Tm (0.333, 0.667, 0.250): 12 Tm at 3.44–3.51 Å
c) P6_3/mmc, 29.6 Å³ per formula unit, energy above the lowest 0.3 kcal/mol; a = 3.484 Å, c = 11.250 Å
   Tm (0.000, 0.000, 0.000): 12 Tm at 3.46–3.48 Å
   Tm (0.333, 0.667, 0.250): 12 Tm at 3.46–3.48 Å
d) Fm-3m, 29.6 Å³ per formula unit, energy above the lowest 0.8 kcal/mol; a = 4.909 Å
   Tm (0.000, 0.000, 0.000): 12 Tm at 3.47 Å


# Isostructural TmQ2, Q = Mn, Tc and Re, P6_3/mmc (No. 194) (±0.05 eV/atom)

| compound | a (Å) | c (Å) | shortest distance from Q (Å) | energy of formation (eV/atom) |
| --- | --- | --- | --- | --- |
| TmMn2 | 5.333 | 8.531 | 2.64 | -0.049 |
| TmTc2 | 5.317 | 8.742 | 2.58 | -0.246 |
| TmRe2 | 5.355 | 8.722 | 2.61 | -0.260 |


# Isostructural A3Tm, A = Nd, Pm, Sm, Eu, Ho, Er, Yb and Lu, P6_3/mmc (No. 194) (±5 kJ/mol per atom)

compound,a (Å),c (Å),formation energy (kJ/mol)
Nd3Tm,7.218,5.769,5
Pm3Tm,7.178,5.746,4
Sm3Tm,7.161,5.727,2
Eu3Tm,7.779,6.261,50
Ho3Tm,7.055,5.595,0
Er3Tm,7.039,5.581,0
Yb3Tm,7.347,5.965,31
Lu3Tm,7.022,5.524,2


# Isostructural TmM3, M = Al, Ga and Tl, Pm-3m (No. 221)

| compound | a (Å) | shortest distance from M (Å) | formation energy from the elements (kJ/mol) |
| --- | --- | --- | --- |
| TmAl3 | 4.188 | 2.96 | -183 |
| TmGa3 | 4.176 | 2.95 | -232 |
| TmTl3 | 4.628 | 3.27 | -134 |